TmGaO3 polymorphs (calculated, ±3 kJ/mol)

1) P6_3/mmc, 59.9 Å³ per formula unit, relative energy 9.7 kJ/mol; a = 3.463 Å, c = 11.543 Å
   Tm (0.000, 0.000, 0.500): 8 O at 2.23–2.89 Å
   Ga (0.667, 0.333, 0.750): 5 O at 1.89–2.00 Å
   O (0.667, 0.333, 0.586): 1 Ga at 1.89 Å, 3 Tm at 2.23 Å
   O (0.000, 0.000, 0.750): 3 Ga at 2.00 Å, 2 Tm at 2.89 Å

2) P6_3cm, 59.5 Å³ per formula unit, relative energy 0.0 kJ/mol; a = 5.963 Å, c = 11.590 Å
   Tm (0.667, 0.333, 0.734): 7 O at 2.23–2.49 Å
   Tm (0.000, 0.000, 0.775): 7 O at 2.23–2.35 Å
   Ga (0.666, 0.666, 0.001): 5 O at 1.88–2.01 Å
   O (0.694, 0.694, 0.164): 1 Ga at 1.89 Å, 3 Tm at 2.23 Å
   O (0.640, 0.640, 0.839): 1 Ga at 1.88 Å, 3 Tm at 2.26 Å
   O (0.667, 0.333, 0.520): 3 Ga at 2.00 Å, 1 Tm at 2.49 Å
   O (0.000, 0.000, 0.978): 3 Ga at 2.01 Å, 1 Tm at 2.35 Å

3) Pnma, 53.5 Å³ per formula unit, relative energy 0.1 kJ/mol; a = 5.506 Å, b = 7.472 Å, c = 5.197 Å
   Tm (0.570, 0.250, 0.020): 9 O at 2.20–3.14 Å
   Ga (0.000, 0.000, 0.000): 6 O at 1.97–2.00 Å
   O (0.039, 0.750, 0.112): 2 Ga at 1.97 Å, 3 Tm at 2.20–3.14 Å
   O (0.305, 0.057, 0.192): 2 Ga at 1.97–2.00 Å, 3 Tm at 2.24–2.63 Å


Tm5Ga3 polymorphs (±5 kJ/mol)

A) C2/m, 194.7 Å³ per formula unit, relative energy 0.0 kJ/mol; a = 8.444 Å, b = 14.560 Å, c = 6.334 Å, β = 90.9 °
   Tm (0.500, 0.353, 0.000): 6 Ga at 2.97–3.11 Å, 9 Tm at 3.21–4.29 Å
   Tm (0.500, 0.316, 0.500): 6 Ga at 2.96–3.14 Å, 10 Tm at 3.21–4.64 Å
   Tm (0.626, 0.879, 0.236): 5 Ga at 2.99–3.70 Å, 10 Tm at 3.47–3.98 Å
   Tm (0.267, 0.000, 0.272): 4 Ga at 2.96–3.06 Å, 10 Tm at 3.51–3.80 Å
   Ga (0.908, 0.000, 0.308): 1 Ga at 2.86 Å, 8 Tm at 2.99–3.06 Å
   Ga (0.300, 0.201, 0.216): 9 Tm at 2.96–3.70 Å

B) P6_3/mcm, 195.5 Å³ per formula unit, relative energy 6.7 kJ/mol; a = 8.463 Å, c = 6.306 Å
   Tm (0.333, 0.667, 0.500): 6 Ga at 3.03 Å, 8 Tm at 3.15–3.62 Å
   Tm (0.755, 0.000, 0.250): 5 Ga at 2.95–3.41 Å, 10 Tm at 3.59–3.77 Å
   Ga (0.399, 0.000, 0.250): 9 Tm at 2.95–3.41 Å


Relaxed crystal structures (±5 kJ/mol per atom)

### TmCu2Ge2
Space group I4/mmm (No. 139), 10 atoms in the conventional cell
Cell: a = 3.977 Å, c = 10.276 Å
Tm ×2 at 0.5000 0.5000 0.5000
Cu ×4 at 0.5000 0.0000 0.7500
Ge ×4 at 0.5000 0.5000 0.8825
Volume 81.3 Å³ per formula unit, formation energy -265 kJ/mol
Same arrangement of atoms: PuCr2Si2, ErMn2Si2, CaRh2Ge2, LaZn2Al2

### Tb2AuAl6Si4
Space group R-3m (No. 166), 39 atoms in the conventional cell
Cell: a = 4.164 Å, c = 50.287 Å
Tb ×6 at 0.0000 0.0000 0.5657
Al ×6 at 0.3333 0.6667 0.6151
Al ×6 at 0.6667 0.3333 0.5187
Al ×6 at 0.6667 0.3333 0.6505
Si ×6 at 0.3333 0.6667 0.4006
Si ×6 at 0.6667 0.3333 0.4684
Au ×3 at 0.3333 0.6667 0.6667
Volume 251.8 Å³ per formula unit, formation energy -534 kJ/mol
Same arrangement of atoms: Dy2AuAl6Si4, Gd2AuAl6Si4, Dy2PtAl6Si4, Tb2PtAl6Si4


TmNiGe2 polymorphs (±3 kJ/mol)

A) Cmcm, 67.9 Å³ per formula unit, energy above the lowest 5.8 kJ/mol; a = 3.981 Å, b = 16.963 Å, c = 4.023 Å
   Tm (0.500, 0.608, 0.750): 10 Ge at 3.05–3.22 Å, 5 Ni at 3.05–3.69 Å, 6 Tm at 3.98–4.17 Å
   Ni (0.500, 0.825, 0.750): 5 Ge at 2.26–2.37 Å, 5 Tm at 3.05–3.69 Å
   Ge (0.500, 0.958, 0.750): 1 Ni at 2.26 Å, 2 Ge at 2.46 Å, 6 Tm at 3.05–3.22 Å
   Ge (0.000, 0.749, 0.750): 4 Ni at 2.37 Å, 4 Ge at 2.83 Å, 4 Tm at 3.12–3.15 Å

B) Immm, 67.6 Å³ per formula unit, energy above the lowest 0.0 kJ/mol; a = 4.108 Å, b = 8.396 Å, c = 15.685 Å
   Tm (0.500, 0.500, 0.204): 9 Ge at 2.86–3.40 Å, 6 Ni at 3.06–3.14 Å, 4 Tm at 3.78–4.11 Å
   Tm (0.500, 0.741, 0.000): 4 Ni at 3.10 Å, 10 Ge at 3.13–3.24 Å, 6 Tm at 3.78–4.35 Å
   Ni (0.500, 0.750, 0.352): 5 Ge at 2.33–2.56 Å, 5 Tm at 3.06–3.14 Å
   Ge (0.000, 0.500, 0.077): 2 Ni at 2.37 Å, 1 Ge at 2.42 Å, 6 Tm at 2.86–3.13 Å
   Ge (0.500, 0.842, 0.197): 3 Ni at 2.33–2.56 Å, 1 Ge at 2.65 Å, 4 Tm at 2.88–3.20 Å
   Ge (0.500, 0.500, 0.421): 2 Ni at 2.36 Å, 1 Ge at 2.49 Å, 5 Tm at 3.24–3.40 Å